# QCd in Pm-3m (No. 221): Q = Ce, Pr, Nd, Gd, Dy, Tm and Yb (calculated, ±1.2 kcal/mol per atom)

compound: CeCd, PrCd, NdCd, GdCd, DyCd, TmCd, YbCd
a (Å): 3.844, 3.815, 3.793, 3.732, 3.695, 3.655, 3.776
volume per formula unit (Å³): 56.8, 55.5, 54.6, 52.0, 50.5, 48.8, 53.8
Q–Cd distance (Å): 3.33, 3.30, 3.29, 3.23, 3.20, 3.17, 3.27
formation energy (kcal/mol): -14, -16, -17, -17, -17, -17, -15